## Lowest-energy products of mixtures of solids, 0 K (computed, from a machine-learned potential)

WCl6 + AlCl3: no products of lower energy found

CeSe2 + Nd = CeSe + NdSe
Formation energies (kJ/mol): CeSe2 -569; Nd 0; CeSe -419; NdSe -417.
ΔE = 1×(-419) + 1×(-417) − 1×(-569) − 1×(0) = -267 ± 15 kJ/mol

---

## G2WCl6 (Fm-3m), G = K, Rb and Cs (±0.03 eV/atom)

compound  a (Å)   volume per formula unit (Å³)  G–Cl distance (Å)  formation energy from the elements (eV/atom)
K2WCl6    9.748   231.6                         3.45               -1.590
Rb2WCl6   9.878   241.0                         3.49               -1.633
Cs2WCl6   10.162  262.3                         3.60               -1.683

---

## Polymorphs of WSCl4 (±0.9 kcal/mol)

1) P-1, 148.4 Å³ per formula unit, energy above the lowest 0.0 kcal/mol; a = 6.003 Å, b = 6.767 Å, c = 8.116 Å, α = 102.1 °, β = 111.6 °, γ = 93.0 °
   W: 1 S at 2.08 Å, 5 Cl at 2.28–2.92 Å
   S: 1 W at 2.08 Å
   Cl: 1 to 2 W at 2.28–2.92 Å

2) P2_1/c, 149.5 Å³ per formula unit, energy above the lowest 0.4 kcal/mol; a = 8.831 Å, b = 12.203 Å, c = 11.968 Å, β = 112.0 °
   W: 1 S at 2.08 Å, 5 Cl at 2.26–3.13 Å
   S: 1 W at 2.08 Å
   Cl: 1 to 2 W at 2.26–3.13 Å

3) P-1, 150.4 Å³ per formula unit, energy above the lowest 0.9 kcal/mol; a = 6.004 Å, b = 7.050 Å, c = 7.648 Å, α = 102.4 °, β = 97.6 °, γ = 104.1 °
   W: 1 S at 2.09 Å, 5 Cl at 2.27–2.92 Å
   S: 1 W at 2.09 Å
   Cl: 1 to 2 W at 2.27–2.92 Å

---

## Lowest-energy products of mixtures of solids, 0 K

WCl4 + Pt: no products of lower energy found
PaBr5 + AsBr3: no products of lower energy found